Bond lengths by coordination number (calculated, from a machine-learned potential)

| bond | neighbours | average length, median (Å) | average length, middle 80% (Å) | crystals | example |
| --- | --- | --- | --- | --- | --- |
| B–Se | 3 | 1.94 | 1.93–1.95 | 12 | Cs2HgB9Se9 |
| B–Se | 4 | 2.05 | 2.04–2.06 | 14 | Rb2B2Se7 |

* * *

Polymorphs of K4B9Se9 (±14 kJ/mol)

A) P1, 512.0 Å³ per formula unit, relative energy 0.0 kJ/mol
   K: 6 to 8 Se at 3.09–4.22 Å
   B: 0 to 5 B at 1.75–1.80 Å, 1 to 3 Se at 1.88–2.00 Å
   Se: 1 to 2 B at 1.88–2.00 Å, 2 to 5 K at 3.09–4.22 Å

B) Cm, 511.9 Å³ per formula unit, relative energy 0.0 kJ/mol
   K: 6 to 8 Se at 3.09–4.16 Å
   B: 0 to 5 B at 1.75–1.80 Å, 1 to 3 Se at 1.88–2.00 Å
   Se: 1 to 2 B at 1.88–2.00 Å, 2 to 5 K at 3.09–4.16 Å

* * *

Polymorphs of Mg6BSi (±5 kJ/mol)

a) Amm2, 150.1 Å³ per formula unit, energy above the lowest 0.0 kJ/mol
   Mg: 2 B at 2.69 Å, 9 Mg at 2.87–3.38 Å, 1 Si at 2.96 Å
   Mg: 2 B at 2.45 Å, 10 Mg at 2.88–3.38 Å
   Mg: 1 B at 2.55 Å, 2 Si at 2.70 Å, 9 Mg at 2.97–3.34 Å
   Mg: 2 Si at 2.73 Å, 10 Mg at 2.97–3.18 Å
   Si: 8 Mg at 2.70–2.96 Å
   B: 8 Mg at 2.45–2.69 Å

b) Amm2, 149.0 Å³ per formula unit, energy above the lowest 40.9 kJ/mol
   Mg: 1 B at 2.47 Å, 8 Mg at 2.94–3.09 Å, 2 Si at 3.01 Å
   Mg: 2 B at 2.64 Å, 9 Mg at 2.92–3.25 Å
   Mg: 2 Si at 2.65 Å, 9 Mg at 2.97–3.47 Å
   Mg: 2 B at 2.69 Å, 2 Si at 2.72 Å, 9 Mg at 2.93–3.47 Å
   Si: 8 Mg at 2.65–3.02 Å
   B: 8 Mg at 2.47–2.69 Å

* * *

Polymorphs of Mg14BSi (±2 kcal/mol)

a) P-6m2, 327.3 Å³ per formula unit, relative energy 29.1 kcal/mol; a = 6.179 Å, c = 9.900 Å
   Mg: 10 to 12 Mg at 2.99–3.19 Å, 0 to 2 Si at 3.08 Å
   Si: 12 Mg at 3.08 Å
b) Pm, 335.6 Å³ per formula unit, relative energy 0.0 kcal/mol; a = 6.215 Å, b = 8.924 Å, c = 6.294 Å, β = 106.0 °
   Mg: 9 to 11 Mg at 2.89–3.46 Å, 0 to 1 B at 2.46–2.56 Å, 0 to 1 Si at 2.82–2.95 Å
   Si: 8 Mg at 2.82–2.95 Å
   B: 8 Mg at 2.46–2.56 Å

* * *

Crystal structures (±1.2 kcal/mol per atom)

B6Si
Space group Pm-3m (No. 221), 7 atoms in the conventional cell
Cell: a = 4.117 Å
Si ×1 at 0.0000 0.0000 0.0000
B ×6 at 0.8000 0.5000 0.5000
Volume 69.8 Å³ per formula unit, formation energy 80 kcal/mol

Tb2Nb3Ge4
Space group Pnma (No. 62), 36 atoms in the conventional cell
Cell: a = 6.976 Å, b = 13.480 Å, c = 7.140 Å
Tb ×8 at 0.4973 0.4055 0.3270
Nb ×4 at 0.6649 0.7500 0.0115
Nb ×8 at 0.8401 0.8734 0.3289
Ge ×4 at 0.8043 0.7500 0.6367
Ge ×4 at 0.5392 0.7500 0.3779
Ge ×8 at 0.6724 0.9583 0.0405
Volume 167.8 Å³ per formula unit, formation energy -174 kcal/mol

* * *

Polymorphs of NaBSiO4 (±7 meV/atom)

A) P6_3, 70.7 Å³ per formula unit, energy above the lowest 9 meV/atom; a = 7.999 Å, c = 7.655 Å
   Na: 6 to 12 O at 2.23–3.04 Å
   Si: 4 O at 1.61 Å
   B: 4 O at 1.46–1.48 Å
   O: 1 B at 1.46–1.48 Å, 1 Si at 1.61 Å, 2 Na at 2.23–3.04 Å
B) P2_1/c, 70.4 Å³ per formula unit, energy above the lowest 0 meV/atom; a = 7.942 Å, b = 7.659 Å, c = 15.982 Å, β = 119.7 °
   Na: 6 to 12 O at 2.25–3.02 Å
   Si: 4 O at 1.61 Å
   B: 4 O at 1.46–1.48 Å
   O: 1 B at 1.46–1.48 Å, 1 Si at 1.61 Å, 2 to 3 Na at 2.25–3.02 Å
C) Pca2_1, 73.5 Å³ per formula unit, energy above the lowest 67 meV/atom; a = 9.433 Å, b = 4.750 Å, c = 13.123 Å
   Na: 7 to 8 O at 2.26–3.00 Å
   Si: 4 O at 1.61 Å
   B: 4 O at 1.46–1.48 Å
   O: 1 B at 1.46–1.48 Å, 1 Si at 1.61 Å, 1 to 2 Na at 2.26–3.00 Å

* * *

Polymorphs of Mg14BSiO16 (±20 kJ/mol)

a) Pmm2, 296.4 Å³ per formula unit, relative energy 0.0 kJ/mol; a = 8.373 Å, b = 8.488 Å, c = 4.170 Å
   Mg: 6 O at 1.92–2.31 Å
   Si: 5 O at 1.65–1.93 Å
   B: 1 O at 1.40 Å
   O: 0 to 1 Si at 1.65–1.93 Å, 4 to 6 Mg at 1.92–2.31 Å, 0 to 1 B at 1.40 Å
b) Pm, 299.4 Å³ per formula unit, relative energy 124.5 kJ/mol; a = 4.224 Å, b = 8.408 Å, c = 8.432 Å, β = 90.1 °
   Mg: 6 O at 1.91–2.35 Å
   Si: 5 O at 1.66–2.09 Å
   B: 1 O at 1.34 Å
   O: 0 to 1 Si at 1.66–2.09 Å, 4 to 6 Mg at 1.91–2.35 Å, 0 to 1 B at 1.34 Å

* * *

Na3ZBSiO7, Z = V, Cr, Mn, Fe and Co, space group P2_1/m (No. 11) (±0.03 eV/atom)

Na3VBSiO7: a 5.207 Å; b 6.519 Å; c 8.781 Å; β 91.3 °; volume per formula unit 149.0 Å³; energy of formation -2.570 eV/atom. Na3CrBSiO7: a 5.206 Å; b 6.359 Å; c 8.796 Å; β 91.9 °; volume per formula unit 145.5 Å³; energy of formation -2.445 eV/atom. Na3MnBSiO7: a 5.181 Å; b 6.353 Å; c 8.788 Å; β 92.5 °; volume per formula unit 144.5 Å³; energy of formation -2.431 eV/atom. Na3FeBSiO7: a 5.106 Å; b 6.736 Å; c 8.696 Å; β 92.6 °; volume per formula unit 149.4 Å³; energy of formation -2.279 eV/atom. Na3CoBSiO7: a 5.140 Å; b 6.228 Å; c 8.841 Å; β 92.6 °; volume per formula unit 141.4 Å³; energy of formation -2.181 eV/atom.

* * *

Polymorphs of BSi3 (±7 meV/atom)

A) C2, 62.3 Å³ per formula unit, relative energy 53 meV/atom; a = 4.764 Å, b = 5.415 Å, c = 4.885 Å, β = 98.9 °
   Si (0.751, 0.981, 0.295): 2 B at 2.04–2.11 Å, 2 Si at 2.31–2.33 Å
   Si (0.000, 0.770, 0.000): 4 Si at 2.31–2.33 Å
   B (0.000, 0.268, 0.500): 4 Si at 2.04–2.11 Å

B) Imm2, 63.3 Å³ per formula unit, relative energy 0 meV/atom; a = 3.339 Å, b = 12.077 Å, c = 6.281 Å
   Si (0.500, 0.824, 0.975): 1 B at 1.98 Å, 3 Si at 2.37–2.40 Å
   Si (0.500, 0.596, 0.248): 1 B at 1.99 Å, 3 Si at 2.32–2.40 Å
   Si (0.500, 0.902, 0.321): 2 B at 2.02 Å, 2 Si at 2.37 Å
   B (0.000, 0.839, 0.457): 4 Si at 1.98–2.02 Å

* * *

X5B2Si, X = V, Cr, Mn and Fe, space group I4/mcm (No. 140) (±5 kJ/mol per atom)

| compound | a (Å) | c (Å) | formation energy from the elements (kJ/mol) |
| --- | --- | --- | --- |
| V5B2Si | 5.774 | 10.725 | -526 |
| Cr5B2Si | 5.605 | 10.430 | -272 |
| Mn5B2Si | 5.597 | 10.358 | -278 |
| Fe5B2Si | 5.529 | 10.271 | -206 |